# Relaxed crystal structures (computed, ±1.2 kcal/mol per atom)

### K2CdCr2H4O10
Space group P1 (No. 1), 19 atoms in the conventional cell
Cell: a = 4.268 Å, b = 6.538 Å, c = 8.832 Å, α = 102.19 °, β = 96.27 °, γ = 105.29 °
K ×1 at 0.2753 0.2450 0.5850; neighbours 8 O at 2.59–3.43 Å
K ×1 at 0.6588 0.7619 0.3948; neighbours 9 O at 2.64–3.44 Å
Cr ×1 at 0.5684 0.7974 0.8291; neighbours 6 O at 1.89–2.01 Å
Cr ×1 at 0.4912 0.1508 0.2019; neighbours 6 O at 1.92–2.05 Å
Cd ×1 at 0.9544 0.3326 0.9626; neighbours 6 O at 2.25–2.51 Å
H ×1 at 0.0743 0.6422 0.6417; neighbours 1 O at 0.96 Å
H ×1 at 0.9010 0.3875 0.4107; neighbours 1 O at 0.96 Å
H ×1 at 0.6881 0.0573 0.6767; neighbours 1 O at 0.96 Å
H ×1 at 0.0582 0.8118 0.1782; neighbours 1 O at 0.96 Å
O ×1 at 0.2926 0.7019 0.6210; neighbours 1 H at 0.96 Å, 1 Cr at 1.95 Å, 3 K at 2.70–3.34 Å
O ×1 at 0.3870 0.5257 0.8743; neighbours 1 O at 1.49 Å, 1 Cr at 1.89 Å, 1 Cd at 2.26 Å, 1 K at 2.72 Å
O ×1 at 0.6831 0.4390 0.1643; neighbours 1 O at 1.49 Å, 1 Cr at 1.96 Å, 1 Cd at 2.31 Å, 1 K at 2.64 Å
O ×1 at 0.7107 0.5309 0.8248; neighbours 1 O at 1.49 Å, 1 Cr at 1.98 Å, 1 Cd at 2.31 Å, 1 K at 2.66 Å
O ×1 at 0.3309 0.3936 0.1826; neighbours 1 O at 1.49 Å, 1 Cr at 1.92 Å, 1 Cd at 2.27 Å, 1 K at 2.65 Å
O ×1 at 0.8494 0.0432 0.7554; neighbours 1 H at 0.96 Å, 1 Cr at 2.01 Å, 1 Cd at 2.25 Å, 3 K at 2.74–3.43 Å
O ×1 at 0.2082 0.9168 0.2670; neighbours 1 H at 0.96 Å, 1 Cr at 1.92 Å, 3 K at 2.65–3.09 Å
O ×1 at 0.4090 0.0150 0.9665; neighbours 1 O at 1.53 Å, 2 Cr at 1.98–2.03 Å
O ×1 at 0.7250 0.9897 0.0485; neighbours 1 O at 1.53 Å, 2 Cr at 2.01–2.05 Å, 1 Cd at 2.51 Å
O ×1 at 0.7345 0.2576 0.4151; neighbours 1 H at 0.96 Å, 1 Cr at 1.94 Å, 4 K at 2.59–3.44 Å
Volume 228.8 Å³ per formula unit, formation energy -540 kcal/mol

---

### La6OsI10
Space group P-1 (No. 2), 17 atoms in the conventional cell
Cell: a = 8.007 Å, b = 9.804 Å, c = 10.061 Å, α = 108.76 °, β = 97.60 °, γ = 106.07 °
La ×2 at 0.4746 0.2795 0.5832; neighbours 5 I at 3.20–3.44 Å
La ×2 at 0.8744 0.1445 0.6809; neighbours 5 I at 3.11–3.40 Å
La ×2 at 0.3801 0.9590 0.7535; neighbours 5 I at 3.18–3.37 Å
Os ×1 at 0.5000 0.0000 0.5000
I ×2 at 0.4074 0.6267 0.6823; neighbours 3 La at 3.18–3.44 Å
I ×2 at 0.3106 0.2787 0.8644; neighbours 3 La at 3.20–3.40 Å
I ×2 at 0.8710 0.4782 0.7804; neighbours 2 La at 3.11–3.20 Å
I ×2 at 0.0525 0.1867 0.4095; neighbours 4 La at 3.31–3.33 Å
I ×2 at 0.2231 0.9150 0.0370; neighbours 3 La at 3.23–3.37 Å
Volume 697.1 Å³ per formula unit, formation energy -565 kcal/mol

---

### SrY2O4
Space group Pnma (No. 62), 28 atoms in the conventional cell
Cell: a = 10.025 Å, b = 3.396 Å, c = 11.883 Å
Sr ×4 at 0.7528 0.2500 0.8503; neighbours 8 O at 2.60–2.88 Å
Y ×4 at 0.0771 0.7500 0.8897; neighbours 6 O at 2.20–2.35 Å
Y ×4 at 0.4233 0.2500 0.8879; neighbours 6 O at 2.24–2.32 Å
O ×4 at 0.0752 0.7500 0.5774; neighbours 3 Y at 2.25–2.32 Å, 2 Sr at 2.61 Å
O ×4 at 0.9859 0.7500 0.2160; neighbours 3 Y at 2.20–2.24 Å, 2 Sr at 2.74–2.88 Å
O ×4 at 0.3740 0.7500 0.5195; neighbours 3 Y at 2.30–2.35 Å, 2 Sr at 2.60 Å
O ×4 at 0.2115 0.2500 0.3249; neighbours 3 Y at 2.26–2.30 Å, 2 Sr at 2.71 Å
Volume 101.1 Å³ per formula unit, formation energy -604 kcal/mol

---

### Na2La4SiS5O24
Space group P1 (No. 1), 108 atoms in the conventional cell
Cell: a = 8.815 Å, b = 9.228 Å, c = 22.534 Å, α = 91.60 °, β = 90.13 °, γ = 118.32 °
Na: neighbours 6 to 7 O at 2.15–2.98 Å
La: neighbours 7 to 10 O at 2.20–3.41 Å
Si: neighbours 4 O at 1.59–1.69 Å
S: neighbours 4 O at 1.44–1.51 Å
O: neighbours 0 to 1 Si at 1.59–1.69 Å, 1 to 2 La at 2.20–3.41 Å, 0 to 1 S at 1.44–1.51 Å, 0 to 1 Na at 2.15–2.98 Å
Volume 537.7 Å³ per formula unit, formation energy -2109 kcal/mol

---

### Ag3Pb
Space group P-6m2 (No. 187), 4 atoms in the conventional cell
Cell: a = 3.108 Å, c = 9.485 Å
Ag ×1 at 0.6667 0.3333 0.5000; neighbours 12 Ag at 2.83–3.11 Å
Ag ×2 at 0.3333 0.6667 0.2690; neighbours 9 Ag at 2.83–3.11 Å, 3 Pb at 3.12 Å
Pb ×1 at 0.6667 0.3333 0.0000; neighbours 6 Pb at 3.11 Å, 6 Ag at 3.12 Å
Volume 79.4 Å³ per formula unit, formation energy 13 kcal/mol
Same arrangement of atoms: Tc3Sn, CrCo3

---

### Li2H2C6N9Cl
Space group P1 (No. 1), 40 atoms in the conventional cell
Cell: a = 6.632 Å, b = 8.548 Å, c = 8.551 Å, α = 119.62 °, β = 92.08 °, γ = 90.05 °
Li ×1 at 0.2048 0.9740 0.2294; neighbours 2 N at 1.94 Å, 2 Cl at 2.38 Å
Li ×1 at 0.6955 0.7719 0.0013; neighbours 2 N at 1.95 Å, 2 Cl at 2.40–2.42 Å
Li ×1 at 0.2061 0.0717 0.8735; neighbours 2 N at 2.01–2.10 Å, 2 Cl at 2.45–2.50 Å
Li ×1 at 0.7178 0.2330 0.1193; neighbours 2 N at 2.04–2.08 Å, 2 Cl at 2.45–2.49 Å
H ×1 at 0.2211 0.6953 0.9748; neighbours 1 N at 1.01 Å
H ×1 at 0.2588 0.2479 0.2583; neighbours 1 N at 1.01 Å
H ×1 at 0.7282 0.0236 0.2815; neighbours 1 N at 1.01 Å
H ×1 at 0.7642 0.7485 0.7306; neighbours 1 N at 1.01 Å
C ×1 at 0.2325 0.5111 0.3561; neighbours 3 N at 1.31–1.37 Å
C ×1 at 0.2242 0.6053 0.1561; neighbours 3 N at 1.32–1.38 Å
C ×1 at 0.2213 0.8089 0.4578; neighbours 3 N at 1.34 Å
C ×1 at 0.7358 0.4792 0.6398; neighbours 3 N at 1.32–1.37 Å
C ×1 at 0.7217 0.3803 0.8436; neighbours 3 N at 1.34–1.36 Å
C ×1 at 0.7274 0.1854 0.5462; neighbours 3 N at 1.31–1.38 Å
C ×1 at 0.7206 0.5474 0.1672; neighbours 3 N at 1.34–1.37 Å
C ×1 at 0.7353 0.6464 0.4677; neighbours 3 N at 1.32–1.37 Å
C ×1 at 0.7267 0.8467 0.3732; neighbours 3 N at 1.31–1.37 Å
C ×1 at 0.2240 0.4314 0.8170; neighbours 3 N at 1.31–1.38 Å
C ×1 at 0.2334 0.3395 0.5238; neighbours 3 N at 1.32–1.37 Å
C ×1 at 0.2223 0.1323 0.6169; neighbours 3 N at 1.34–1.37 Å
N ×1 at 0.2268 0.6727 0.4960; neighbours 2 C at 1.31–1.36 Å
N ×1 at 0.2320 0.4646 0.1800; neighbours 2 C at 1.32–1.35 Å
N ×1 at 0.2186 0.7796 0.2866; neighbours 2 C at 1.35 Å, 1 Li at 1.95 Å
N ×1 at 0.7360 0.3154 0.4993; neighbours 2 C at 1.32–1.36 Å
N ×1 at 0.7278 0.5215 0.8136; neighbours 2 C at 1.35 Å, 1 Li at 1.96 Å
N ×1 at 0.7199 0.2065 0.7081; neighbours 2 C at 1.31–1.36 Å
N ×1 at 0.7171 0.7173 0.1973; neighbours 2 C at 1.34 Å, 1 Li at 1.95 Å
N ×1 at 0.7275 0.5072 0.3037; neighbours 2 C at 1.32–1.37 Å, 1 Li at 2.08 Å
N ×1 at 0.7366 0.8213 0.5126; neighbours 2 C at 1.31–1.35 Å
N ×1 at 0.2186 0.2675 0.7928; neighbours 2 C at 1.31–1.37 Å, 1 Li at 2.10 Å
N ×1 at 0.2312 0.4783 0.6878; neighbours 2 C at 1.32–1.35 Å
N ×1 at 0.2291 0.1642 0.4785; neighbours 2 C at 1.34 Å, 1 Li at 1.94 Å
N ×1 at 0.2411 0.3618 0.3764; neighbours 1 H at 1.01 Å, 2 C at 1.37 Å
N ×1 at 0.2227 0.5823 0.9851; neighbours 1 H at 1.01 Å, 2 C at 1.38 Å
N ×1 at 0.2180 0.9712 0.6066; neighbours 2 C at 1.34 Å, 1 Li at 2.01 Å
N ×1 at 0.7444 0.6275 0.6177; neighbours 1 H at 1.01 Å, 2 C at 1.37 Å
N ×1 at 0.7174 0.3953 0.0074; neighbours 2 C at 1.34 Å, 1 Li at 2.04 Å
N ×1 at 0.7279 0.0169 0.3961; neighbours 1 H at 1.01 Å, 2 C at 1.37 Å
Cl ×1 at 0.4537 0.9970 0.0454; neighbours 4 Li at 2.39–2.49 Å
Cl ×1 at 0.9535 0.9852 0.0293; neighbours 4 Li at 2.38–2.50 Å
Volume 210.5 Å³ per formula unit, formation energy -101 kcal/mol